Relaxed crystal structure (calculated, ±1.2 kcal/mol per atom)

DyPdIn2
Space group I4mm (No. 107), 80 atoms in the conventional cell
Cell: a = 13.603 Å, c = 9.049 Å
Dy ×8 at 0.2181 0.5000 0.1110; neighbours 5 Pd at 3.04–3.87 Å, 9 In at 3.10–3.39 Å, 3 Dy at 3.89–4.05 Å
Dy ×8 at 0.7030 0.7030 0.6242; neighbours 4 Pd at 2.99–3.19 Å, 10 In at 3.15–3.69 Å, 3 Dy at 4.04 Å
Dy ×2 at 0.5000 0.5000 0.0407; neighbours 4 Pd at 3.17 Å, 8 In at 3.24–3.32 Å, 5 Dy at 3.89–4.23 Å
Dy ×2 at 0.5000 0.5000 0.5086; neighbours 4 Pd at 2.93 Å, 8 In at 3.31–3.33 Å, 5 Dy at 4.04–4.23 Å
In ×16 at 0.8581 0.6493 0.8729; neighbours 3 Pd at 2.80–2.83 Å, 4 In at 2.98–3.43 Å, 4 Dy at 3.14–3.20 Å
In ×8 at 0.1175 0.5000 0.6351; neighbours 3 Pd at 2.71–2.77 Å, 6 In at 2.98–3.25 Å, 4 Dy at 3.38–3.69 Å
In ×8 at 0.8677 0.8677 0.7756; neighbours 3 Pd at 2.77–2.86 Å, 6 Dy at 3.10–3.45 Å, 2 In at 3.10 Å
In ×8 at 0.3357 0.5000 0.7810; neighbours 3 Pd at 2.75–2.87 Å, 5 Dy at 3.15–3.39 Å, 5 In at 3.16–3.43 Å
Pd ×4 at 0.0000 0.5000 0.8854; neighbours 8 In at 2.77–2.80 Å, 4 Dy at 3.60–3.87 Å
Pd ×8 at 0.1609 0.1609 0.4657; neighbours 5 In at 2.75–2.86 Å, 5 Dy at 2.99–3.19 Å
Pd ×8 at 0.2855 0.5000 0.4734; neighbours 6 In at 2.71–2.87 Å, 4 Dy at 2.93–3.40 Å
Volume 83.7 Å³ per formula unit, formation energy -75 kcal/mol
Same arrangement of atoms: ErPdIn2, HoPdIn2